# Relaxed crystal structures (computed, ±0.05 eV/atom)

Sr2V4H2Te2O17
Space group C2/c (No. 15), 108 atoms in the conventional cell
Cell: a = 20.977 Å, b = 5.044 Å, c = 16.341 Å, β = 118.43 °
Sr ×8; neighbours 8 O at 2.49–2.82 Å
V ×8; neighbours 5 O at 1.62–2.01 Å
V ×8; neighbours 4 O at 1.66–1.79 Å
Te ×8; neighbours 3 O at 1.84–1.97 Å
H ×8; neighbours 1 O at 0.98 Å
O ×8; neighbours 1 Te at 1.97 Å, 2 V at 1.97–2.01 Å
O ×4; neighbours 2 H at 0.98 Å, 2 Sr at 2.70 Å
O ×8; neighbours 1 V at 1.79 Å, 1 Te at 1.91 Å
O ×8; neighbours 1 Te at 1.84 Å, 2 Sr at 2.61 Å
O ×8; neighbours 1 V at 1.62 Å, 1 Sr at 2.49 Å
O ×8; neighbours 1 V at 1.65 Å, 1 Sr at 2.62 Å
O ×8; neighbours 2 V at 1.74–1.88 Å
O ×8; neighbours 1 V at 1.66 Å, 2 Sr at 2.71–2.82 Å
O ×8; neighbours 1 V at 1.68 Å, 1 Sr at 2.50 Å
Volume 380.1 Å³ per formula unit, formation energy -2.196 eV/atom

---

K2LiInAs2
Space group Cmce (No. 64), 48 atoms in the conventional cell
Cell: a = 12.773 Å, b = 15.413 Å, c = 6.346 Å
K ×8; neighbours 5 As at 3.38–3.42 Å, 2 In at 3.49 Å, 2 Li at 3.57 Å, 8 K at 3.90–4.61 Å
K ×8; neighbours 5 As at 3.36–3.51 Å, 2 Li at 3.40 Å, 2 In at 3.61 Å, 8 K at 3.94–4.61 Å
Li ×8; neighbours 4 As at 2.75–2.79 Å, 1 Li at 3.04 Å, 3 In at 3.18 Å, 4 K at 3.40–3.57 Å
In ×8; neighbours 4 As at 2.69 Å, 3 Li at 3.18 Å, 1 In at 3.37 Å, 4 K at 3.49–3.61 Å
As ×8; neighbours 2 In at 2.69 Å, 2 Li at 2.79 Å, 5 K at 3.38–3.42 Å
As ×8; neighbours 2 In at 2.70 Å, 2 Li at 2.75 Å, 5 K at 3.36–3.51 Å
Volume 156.2 Å³ per formula unit, formation energy -0.676 eV/atom

---

BaPbO3
Space group I4/mcm (No. 140), 20 atoms in the conventional cell
Cell: a = 5.957 Å, c = 8.620 Å
Ba ×4; neighbours 12 O at 2.76–3.29 Å
Pb ×4; neighbours 6 O at 2.14 Å
O ×8; neighbours 2 Pb at 2.14 Å, 4 Ba at 2.76–3.29 Å
O ×4; neighbours 2 Pb at 2.15 Å, 4 Ba at 2.98 Å
Volume 76.5 Å³ per formula unit, formation energy -1.961 eV/atom

---

Li2FeO2F
Space group P-3m1 (No. 164), 12 atoms in the conventional cell
Cell: a = 2.912 Å, c = 14.161 Å
Li ×1; neighbours 6 O at 2.12 Å
Li ×1; neighbours 6 F at 2.03 Å
Li ×2; neighbours 3 F at 2.02 Å, 3 O at 2.13 Å
Fe ×2; neighbours 6 O at 2.02 Å
O ×2; neighbours 3 Fe at 2.02 Å, 3 Li at 2.12 Å
O ×2; neighbours 3 Fe at 2.02 Å, 3 Li at 2.13 Å
F ×2; neighbours 6 Li at 2.02 Å
Volume 52.0 Å³ per formula unit, formation energy -2.372 eV/atom

---

CuPb3CTeO10
Space group P2_1 (No. 4), 64 atoms in the conventional cell
Cell: a = 9.365 Å, b = 9.231 Å, c = 10.329 Å, β = 91.67 °
Cu ×2; neighbours 5 O at 1.82–2.41 Å
Cu ×2; neighbours 4 O at 1.80–1.89 Å
Te ×2; neighbours 6 O at 1.90–1.96 Å
Te ×2; neighbours 6 O at 1.83–1.98 Å
Pb ×2; neighbours 4 O at 2.14–2.60 Å
Pb ×2; neighbours 6 O at 2.24–2.79 Å
Pb ×2; neighbours 6 O at 2.29–2.67 Å
Pb ×2; neighbours 6 O at 2.06–2.43 Å
Pb ×2; neighbours 7 O at 2.16–3.08 Å
Pb ×2; neighbours 8 O at 2.28–3.04 Å
C ×2; neighbours 3 O at 1.26–1.32 Å
C ×2; neighbours 3 O at 1.28–1.30 Å
O ×2; neighbours 1 C at 1.32 Å, 3 Pb at 2.43–2.81 Å
O ×2; neighbours 1 C at 1.30 Å, 4 Pb at 2.49–2.92 Å
O ×2; neighbours 1 C at 1.26 Å, 3 Pb at 2.57–3.00 Å
O ×2; neighbours 1 C at 1.28 Å, 2 Pb at 2.51–2.54 Å
O ×2; neighbours 1 C at 1.29 Å, 2 Pb at 2.40–2.60 Å
O ×2; neighbours 1 C at 1.28 Å, 3 Pb at 2.53–3.04 Å
O ×2; neighbours 1 Cu at 1.89 Å, 1 Te at 1.90 Å
O ×2; neighbours 1 Cu at 1.82 Å, 1 Te at 1.93 Å, 2 Pb at 2.79–3.08 Å
O ×2; neighbours 1 Te at 1.95 Å, 2 Pb at 2.23–2.55 Å
O ×2; neighbours 1 Te at 1.94 Å, 1 Pb at 2.21 Å, 1 Cu at 2.41 Å
O ×2; neighbours 1 Cu at 1.83 Å, 1 Te at 1.90 Å, 1 Pb at 2.47 Å
O ×2; neighbours 1 Cu at 1.84 Å, 1 Te at 1.96 Å, 1 Pb at 2.32 Å
O ×2; neighbours 1 Cu at 1.83 Å, 1 Te at 1.95 Å, 1 Pb at 2.34 Å
O ×2; neighbours 1 Cu at 1.80 Å, 1 Te at 1.97 Å, 1 Pb at 2.26 Å
O ×2; neighbours 1 Cu at 1.82 Å, 1 Te at 1.92 Å, 1 Pb at 2.40 Å
O ×2; neighbours 1 Cu at 1.82 Å, 1 Te at 1.98 Å, 1 Pb at 2.45 Å
O ×2; neighbours 1 Te at 1.96 Å, 1 Pb at 2.15 Å
O ×2; neighbours 1 Te at 1.83 Å, 2 Pb at 2.67–3.00 Å
O ×2; neighbours 3 Pb at 2.14–2.29 Å
O ×2; neighbours 3 Pb at 2.06–2.28 Å
Volume 223.1 Å³ per formula unit, formation energy -1.095 eV/atom

---

Li2VF7
Space group P-1 (No. 2), 40 atoms in the conventional cell
Cell: a = 6.298 Å, b = 7.627 Å, c = 10.243 Å, α = 89.86 °, β = 89.95 °, γ = 88.62 °
Li ×2; neighbours 4 F at 1.78–2.06 Å
Li ×2; neighbours 4 F at 1.77–1.95 Å
Li ×2; neighbours 4 F at 1.77–1.95 Å
Li ×2; neighbours 4 F at 1.78–2.06 Å
V ×2; neighbours 6 F at 1.70–1.91 Å
V ×2; neighbours 6 F at 1.70–1.91 Å
F ×2; neighbours 1 V at 1.78 Å, 1 Li at 1.89 Å
F ×2; neighbours 1 V at 1.77 Å, 1 Li at 1.95 Å
F ×2; neighbours 3 Li at 1.77–1.80 Å
F ×2; neighbours 1 V at 1.73 Å
F ×2; neighbours 1 V at 1.70 Å
F ×2; neighbours 1 V at 1.77 Å, 1 Li at 2.06 Å
F ×2; neighbours 2 Li at 1.89–2.03 Å, 1 V at 1.91 Å
F ×2; neighbours 2 Li at 1.89–2.03 Å, 1 V at 1.91 Å
F ×2; neighbours 1 V at 1.77 Å, 1 Li at 2.06 Å
F ×2; neighbours 1 V at 1.70 Å
F ×2; neighbours 1 V at 1.73 Å
F ×2; neighbours 3 Li at 1.77–1.80 Å
F ×2; neighbours 1 V at 1.77 Å, 1 Li at 1.95 Å
F ×2; neighbours 1 V at 1.78 Å, 1 Li at 1.89 Å
Volume 123.0 Å³ per formula unit, formation energy -2.829 eV/atom

---

TbSI
Space group Cm (No. 8), 6 atoms in the conventional cell
Cell: a = 7.176 Å, b = 4.144 Å, c = 6.419 Å, β = 90.33 °
Tb ×2; neighbours 3 S at 2.65 Å, 3 I at 3.15 Å
S ×2; neighbours 3 Tb at 2.65 Å
I ×2; neighbours 3 Tb at 3.15 Å
Volume 95.4 Å³ per formula unit, formation energy -1.963 eV/atom

---

RbGe2N3
Space group Cmc2_1 (No. 36), 24 atoms in the conventional cell
Cell: a = 10.024 Å, b = 5.984 Å, c = 5.300 Å
Rb ×4; neighbours 10 N at 2.79–3.17 Å
Ge ×8; neighbours 4 N at 1.77–1.90 Å
N ×8; neighbours 3 Ge at 1.89 Å, 3 Rb at 2.91–3.17 Å
N ×4; neighbours 2 Ge at 1.77 Å, 4 Rb at 2.79–3.16 Å
Volume 79.5 Å³ per formula unit, formation energy -0.185 eV/atom